Relaxed crystal structures (calculated, ±1.2 kcal/mol per atom)

### YbAuGa3
Space group I4mm (No. 107), 10 atoms in the conventional cell
Cell: a = 4.110 Å, c = 11.394 Å
Yb ×2 at 0.5000 0.5000 0.4982; neighbours 12 Ga at 3.15–3.53 Å, 4 Au at 3.17 Å, 4 Yb at 4.11 Å
Ga ×4 at 0.0000 0.5000 0.2503; neighbours 2 Au at 2.61 Å, 6 Ga at 2.61–2.91 Å, 4 Yb at 3.49–3.53 Å
Ga ×2 at 0.0000 0.0000 0.3915; neighbours 1 Au at 2.48 Å, 4 Ga at 2.61 Å, 4 Yb at 3.15 Å
Au ×2 at 0.5000 0.5000 0.1096; neighbours 5 Ga at 2.48–2.61 Å, 4 Yb at 3.17 Å
Volume 96.2 Å³ per formula unit, formation energy -64 kcal/mol

---

### GdAu
Space group Pm-3m (No. 221), 2 atoms in the conventional cell
Cell: a = 3.585 Å
Gd ×1 at 0.5000 0.5000 0.5000; neighbours 8 Au at 3.10 Å, 6 Gd at 3.58 Å
Au ×1 at 0.0000 0.0000 0.0000; neighbours 8 Gd at 3.10 Å
Volume 46.1 Å³ per formula unit, formation energy -36 kcal/mol

---

### Gd3Au
Space group Pm-3m (No. 221), 4 atoms in the conventional cell
Cell: a = 4.705 Å
Gd ×3 at 0.0000 0.5000 0.5000; neighbours 14 Gd at 3.33–4.71 Å, 4 Au at 3.33 Å
Au ×1 at 0.0000 0.0000 0.0000; neighbours 12 Gd at 3.33 Å
Volume 104.2 Å³ per formula unit, formation energy -23 kcal/mol